# Crystal structure (computed, ±0.03 eV per atom)

KMn4O8
Space group R-3m (No. 166), 39 atoms in the conventional cell
Cell: a = 5.699 Å, c = 19.301 Å
K ×3 at 0.6667 0.3333 0.3333; neighbours 6 O at 2.77 Å
Mn ×9 at 0.8333 0.6667 0.1667; neighbours 6 O at 1.91 Å
Mn ×3 at 0.3333 0.6667 0.1667; neighbours 6 O at 1.93 Å
O ×6 at 0.6667 0.3333 0.1161; neighbours 3 Mn at 1.91 Å
O ×18 at 0.6691 0.8345 0.1158; neighbours 3 Mn at 1.91–1.93 Å, 1 K at 2.77 Å
Volume 180.9 Å³ per formula unit, formation energy -25.09 eV per formula unit